Crystal structures (computed, ±0.04 eV per atom)

CsAgUSe3
Space group Cmcm (No. 63), 24 atoms in the conventional cell
Cell: a = 4.221 Å, b = 15.588 Å, c = 10.819 Å
Cs ×4 at 0.0000 0.2454 0.7500; neighbours 8 Se at 3.56–3.74 Å
U ×4 at 0.0000 0.5000 0.0000; neighbours 6 Se at 2.86 Å
Ag ×4 at 0.5000 0.4589 0.7500; neighbours 4 Se at 2.60–2.65 Å
Se ×4 at 0.5000 0.0613 0.7500; neighbours 2 Ag at 2.65 Å, 2 U at 2.87 Å, 2 Cs at 3.56 Å
Se ×8 at 0.5000 0.3790 0.9605; neighbours 1 Ag at 2.60 Å, 2 U at 2.86 Å, 3 Cs at 3.68–3.74 Å
Volume 177.9 Å³ per formula unit, formation energy -7.99 eV per formula unit

---

CsAg3Te2
Space group C2/m (No. 12), 24 atoms in the conventional cell
Cell: a = 17.446 Å, b = 4.565 Å, c = 9.336 Å, β = 111.91 °
Cs ×4 at 0.3627 0.5000 0.4525; neighbours 7 Te at 3.78–3.85 Å, 8 Ag at 4.09–4.68 Å, 5 Cs at 4.54–4.90 Å
Ag ×4 at 0.0846 0.5000 0.1221; neighbours 4 Te at 2.74–3.43 Å, 6 Ag at 2.82–3.32 Å, 3 Cs at 4.37–4.68 Å
Ag ×4 at 0.4410 0.5000 0.0911; neighbours 3 Te at 2.77–2.82 Å, 7 Ag at 2.95–3.32 Å, 2 Cs at 4.09–4.36 Å
Ag ×4 at 0.1909 0.5000 0.9572; neighbours 4 Te at 2.77–3.12 Å, 5 Ag at 2.82–3.15 Å, 3 Cs at 4.25–4.47 Å
Te ×4 at 0.3028 0.5000 0.8103; neighbours 6 Ag at 2.77–3.12 Å, 3 Cs at 3.78–3.85 Å
Te ×4 at 0.4769 0.0000 0.2727; neighbours 5 Ag at 2.74–3.43 Å, 4 Cs at 3.78–3.81 Å
Volume 172.4 Å³ per formula unit, formation energy -3.01 eV per formula unit